Crystal structures (calculated, ±0.03 eV per atom)

LiSrCoF6
Space group P2_1/c (No. 14), 36 atoms in the conventional cell
Cell: a = 5.268 Å, b = 8.610 Å, c = 10.150 Å, β = 92.81 °
Sr ×4 at 0.7492 0.7002 0.9974
Li ×4 at 0.7949 0.0811 0.2419
Co ×4 at 0.2929 0.9173 0.2407
F ×4 at 0.8906 0.2691 0.3608
F ×4 at 0.6190 0.2562 0.6489
F ×4 at 0.4098 0.0953 0.8558
F ×4 at 0.0242 0.9588 0.3629
F ×4 at 0.1345 0.4151 0.6499
F ×4 at 0.5120 0.0367 0.3628
Volume 115.0 Å³ per formula unit, formation energy -27.53 eV per formula unit

LiCoTiF6
Space group P321 (No. 150), 27 atoms in the conventional cell
Cell: a = 8.694 Å, c = 4.536 Å
Li ×3 at 0.6956 0.0000 0.5000
Ti ×3 at 0.3523 0.0000 0.0000
Co ×1 at 0.0000 0.0000 0.0000
Co ×2 at 0.3333 0.6667 0.4874
F ×6 at 0.1072 0.5681 0.2540
F ×6 at 0.1049 0.2299 0.2309
F ×6 at 0.4434 0.2038 0.2591
Volume 99.0 Å³ per formula unit, formation energy -27.73 eV per formula unit
Same arrangement of atoms: NaMnFeF6, NaMnCrF6, LiZnInF6, LiFeTiF6

---

Crystal structures (±3 kJ/mol per atom)

### MgCoF5
Space group P2_1/c (No. 14), 28 atoms in the conventional cell
Cell: a = 5.016 Å, b = 9.448 Å, c = 7.298 Å, β = 109.31 °
Mg ×4 at 0.5242 0.0141 0.2271; neighbours 6 F at 1.93–2.16 Å
Co ×4 at 0.1058 0.7594 0.3762; neighbours 6 F at 1.82–1.99 Å
F ×4 at 0.4110 0.8834 0.3948; neighbours 1 Co at 1.90 Å, 1 Mg at 1.95 Å
F ×4 at 0.3573 0.6082 0.4911; neighbours 1 Co at 1.91 Å, 2 Mg at 2.01–2.07 Å
F ×4 at 0.1342 0.4041 0.2302; neighbours 1 Co at 1.82 Å, 1 Mg at 1.94 Å
F ×4 at 0.2051 0.1409 0.1608; neighbours 1 Co at 1.87 Å, 1 Mg at 1.93 Å
F ×4 at 0.1707 0.6772 0.1436; neighbours 2 Co at 1.96–1.99 Å, 1 Mg at 2.16 Å
Volume 81.6 Å³ per formula unit, formation energy -1880 kJ/mol

---

### MgCoF5
Space group C2/c (No. 15), 28 atoms in the conventional cell
Cell: a = 8.349 Å, b = 6.066 Å, c = 7.270 Å, β = 116.24 °
Mg ×4 at 0.5000 0.0310 0.7500; neighbours 7 F at 1.94–2.45 Å
Co ×4 at 0.0000 0.0000 0.5000; neighbours 6 F at 1.82–1.97 Å
F ×4 at 0.5000 0.6236 0.2500; neighbours 2 Co at 1.97 Å, 1 Mg at 2.10 Å
F ×8 at 0.7416 0.4629 0.1328; neighbours 1 Co at 1.82 Å, 1 Mg at 1.94 Å
F ×8 at 0.0229 0.6935 0.4547; neighbours 1 Co at 1.91 Å, 2 Mg at 1.96–2.45 Å
Volume 82.6 Å³ per formula unit, formation energy -1888 kJ/mol

---

### MgCo6O7F5
Space group P1 (No. 1), 19 atoms in the conventional cell
Cell: a = 5.092 Å, b = 5.515 Å, c = 8.466 Å, α = 87.48 °, β = 87.11 °, γ = 71.10 °
Mg ×1 at 0.4967 0.9944 0.6752; neighbours 3 F at 1.99–2.03 Å, 3 O at 2.02 Å
Co ×1 at 0.0170 0.0096 0.9956; neighbours 3 O at 1.78–1.91 Å, 3 F at 1.86–2.26 Å
Co ×1 at 0.9988 0.9955 0.6726; neighbours 3 O at 1.81–1.91 Å, 3 F at 1.86–1.93 Å
Co ×1 at 0.0157 0.0098 0.3302; neighbours 2 O at 1.93 Å, 4 F at 1.96–2.14 Å
Co ×1 at 0.4953 0.4916 0.8394; neighbours 4 O at 1.80–1.88 Å
Co ×1 at 0.4922 0.4905 0.1689; neighbours 4 O at 1.83–1.86 Å
Co ×1 at 0.5026 0.4994 0.4964; neighbours 4 O at 1.79–1.90 Å
O ×1 at 0.1569 0.1241 0.8214; neighbours 2 Co at 1.78–1.81 Å, 1 Mg at 2.02 Å
O ×1 at 0.3308 0.7070 0.6683; neighbours 3 Co at 1.88–1.91 Å, 1 Mg at 2.03 Å
O ×1 at 0.3124 0.6906 0.9993; neighbours 3 Co at 1.80–1.91 Å
O ×1 at 0.3183 0.6898 0.3354; neighbours 3 Co at 1.79–1.93 Å
O ×1 at 0.6869 0.3087 0.3356; neighbours 3 Co at 1.79–1.93 Å
O ×1 at 0.6873 0.3010 0.9993; neighbours 3 Co at 1.80–1.91 Å
O ×1 at 0.6637 0.2809 0.6699; neighbours 3 Co at 1.88–1.91 Å, 1 Mg at 2.02 Å
F ×1 at 0.1879 0.1624 0.1575; neighbours 2 Co at 1.96–2.01 Å
F ×1 at 0.1866 0.1409 0.5216; neighbours 2 Co at 1.86–2.14 Å, 1 Mg at 2.03 Å
F ×1 at 0.8097 0.8449 0.8184; neighbours 2 Co at 1.86–2.26 Å, 1 Mg at 1.99 Å
F ×1 at 0.8523 0.8704 0.1604; neighbours 2 Co at 1.86–2.00 Å
F ×1 at 0.8166 0.8607 0.5202; neighbours 2 Co at 1.93–2.13 Å, 1 Mg at 2.00 Å
Volume 224.5 Å³ per formula unit, formation energy -2971 kJ/mol

---

### MgCo6O7F5
Space group Pm (No. 6), 19 atoms in the conventional cell
Cell: a = 4.890 Å, b = 8.659 Å, c = 4.895 Å, β = 101.09 °
Mg ×1 at 0.5430 0.0000 0.0496; neighbours 3 O at 1.92–2.11 Å, 3 F at 1.94–1.96 Å
Co ×2 at 0.0051 0.6671 0.9695; neighbours 3 O at 1.87–2.04 Å, 3 F at 1.96–2.10 Å
Co ×1 at 0.0453 0.0000 0.0057; neighbours 3 O at 1.84–1.86 Å, 3 F at 1.92 Å
Co ×1 at 0.5287 0.5000 0.4536; neighbours 4 O at 1.87–1.91 Å, 1 F at 2.12 Å
Co ×2 at 0.4036 0.8095 0.5478; neighbours 4 O at 1.84–1.97 Å, 1 F at 2.29 Å
O ×2 at 0.2302 0.8458 0.8558; neighbours 3 Co at 1.84–2.04 Å, 1 Mg at 2.11 Å
O ×2 at 0.2822 0.3447 0.2939; neighbours 3 Co at 1.84–1.88 Å
O ×1 at 0.3168 0.0000 0.3294; neighbours 3 Co at 1.86–1.97 Å, 1 Mg at 1.92 Å
O ×2 at 0.7007 0.6690 0.6736; neighbours 3 Co at 1.87–1.91 Å
F ×1 at 0.1862 0.5000 0.7992; neighbours 2 Co at 1.96 Å
F ×1 at 0.7148 0.0000 0.7184; neighbours 3 Co at 1.93–2.29 Å, 1 Mg at 1.96 Å
F ×1 at 0.7938 0.5000 0.1578; neighbours 3 Co at 2.09–2.12 Å
F ×2 at 0.8347 0.8494 0.1664; neighbours 2 Co at 1.92–2.10 Å, 1 Mg at 1.94 Å
Volume 203.4 Å³ per formula unit, formation energy -2957 kJ/mol

---

### MgCo6O8F4
Space group P1 (No. 1), 19 atoms in the conventional cell
Cell: a = 5.503 Å, b = 5.669 Å, c = 7.314 Å, α = 105.88 °, β = 97.96 °, γ = 114.28 °
Mg ×1 at 0.9961 0.4886 0.0177; neighbours 1 F at 1.92 Å, 5 O at 1.99–2.20 Å
Co ×1 at 0.3644 0.4535 0.8079; neighbours 4 O at 1.85–1.93 Å, 1 F at 2.00 Å
Co ×1 at 0.3428 0.0131 0.3441; neighbours 4 O at 1.82–1.91 Å, 2 F at 1.91–1.94 Å
Co ×1 at 0.6748 0.9674 0.6533; neighbours 3 O at 1.84–1.90 Å, 3 F at 1.99–2.11 Å
Co ×1 at 0.6387 0.5942 0.2342; neighbours 5 O at 1.80–2.01 Å
Co ×1 at 0.0012 0.4974 0.5067; neighbours 4 O at 1.83–1.93 Å, 2 F at 2.16–2.31 Å
Co ×1 at 0.0247 0.9841 0.0032; neighbours 3 O at 1.77–1.90 Å, 3 F at 1.95–2.12 Å
O ×1 at 0.0352 0.6695 0.3142; neighbours 3 Co at 1.91–2.01 Å, 1 Mg at 2.07 Å
O ×1 at 0.3759 0.6549 0.6462; neighbours 3 Co at 1.84–1.87 Å
O ×1 at 0.5801 0.8661 0.3819; neighbours 3 Co at 1.80–1.84 Å
O ×1 at 0.2736 0.8803 0.0750; neighbours 2 Co at 1.77–1.82 Å, 1 Mg at 1.99 Å
O ×1 at 0.6366 0.3443 0.3681; neighbours 3 Co at 1.83–1.93 Å
O ×1 at 0.9713 0.3244 0.7026; neighbours 3 Co at 1.90–1.93 Å, 1 Mg at 2.20 Å
O ×1 at 0.2826 0.3459 0.0236; neighbours 3 Co at 1.89–1.98 Å, 1 Mg at 2.05 Å
O ×1 at 0.7298 0.6448 0.9862; neighbours 3 Co at 1.90–2.01 Å, 1 Mg at 2.02 Å
F ×1 at 0.4119 0.1488 0.6291; neighbours 3 Co at 1.94–2.11 Å
F ×1 at 0.0954 0.1663 0.3133; neighbours 3 Co at 1.91–2.31 Å
F ×1 at 0.7457 0.1016 0.9465; neighbours 1 Mg at 1.92 Å, 2 Co at 1.95–1.99 Å
F ×1 at 0.9422 0.8192 0.7008; neighbours 3 Co at 2.01–2.16 Å
Volume 191.7 Å³ per formula unit, formation energy -2882 kJ/mol

---

### MgCo6O7F5
Space group Pm (No. 6), 19 atoms in the conventional cell
Cell: a = 4.911 Å, b = 8.691 Å, c = 4.917 Å, β = 100.42 °
Mg ×1 at 0.9403 0.0000 0.4817; neighbours 3 F at 1.90–1.93 Å, 3 O at 2.12–2.17 Å
Co ×2 at 0.0053 0.6669 0.9804; neighbours 3 O at 1.88–2.02 Å, 3 F at 1.97–2.10 Å
Co ×1 at 0.1081 0.0000 0.0129; neighbours 3 O at 1.81–1.86 Å, 3 F at 2.14–2.20 Å
Co ×1 at 0.5288 0.5000 0.4545; neighbours 4 O at 1.89–1.90 Å, 1 F at 2.11 Å
Co ×2 at 0.4281 0.8066 0.5578; neighbours 4 O at 1.84–1.98 Å, 1 F at 2.23 Å
O ×2 at 0.1612 0.8387 0.7782; neighbours 3 Co at 1.86–2.02 Å, 1 Mg at 2.17 Å
O ×2 at 0.3036 0.3397 0.2788; neighbours 3 Co at 1.88 Å
O ×1 at 0.3278 0.0000 0.3510; neighbours 3 Co at 1.81–1.98 Å, 1 Mg at 2.12 Å
O ×2 at 0.6909 0.6614 0.6919; neighbours 3 Co at 1.84–1.90 Å
F ×1 at 0.1738 0.5000 0.7968; neighbours 2 Co at 1.97 Å
F ×1 at 0.6978 0.0000 0.7421; neighbours 1 Mg at 1.90 Å, 3 Co at 2.20–2.23 Å
F ×1 at 0.8122 0.5000 0.1795; neighbours 3 Co at 2.07–2.11 Å
F ×2 at 0.8527 0.8459 0.1968; neighbours 1 Mg at 1.93 Å, 2 Co at 2.10–2.14 Å
Volume 206.4 Å³ per formula unit, formation energy -2960 kJ/mol

---

### MgCo6O9F3
Space group Amm2 (No. 38), 38 atoms in the conventional cell
Cell: a = 8.547 Å, b = 6.027 Å, c = 7.645 Å
Mg ×2 at 0.5000 0.0000 0.7003; neighbours 2 F at 1.86 Å, 2 O at 1.99 Å
Co ×4 at 0.8433 0.0000 0.9996; neighbours 2 F at 1.84–1.88 Å, 4 O at 1.85–1.93 Å
Co ×2 at 0.5000 0.0000 0.0566; neighbours 4 O at 1.85–1.89 Å, 2 F at 2.34 Å
Co ×2 at 0.0000 0.0000 0.5749; neighbours 5 O at 1.86–1.96 Å
Co ×4 at 0.6861 0.0000 0.4131; neighbours 5 O at 1.78–2.08 Å
O ×4 at 0.6863 0.0000 0.1801; neighbours 3 Co at 1.78–1.93 Å
O ×8 at 0.1596 0.1934 0.5097; neighbours 3 Co at 1.85–1.91 Å
O ×4 at 0.5000 0.1980 0.4913; neighbours 3 Co at 1.89–2.08 Å, 1 Mg at 1.99 Å
O ×2 at 0.0000 0.0000 0.8319; neighbours 3 Co at 1.85–1.96 Å
F ×2 at 0.0000 0.0000 0.1645; neighbours 2 Co at 1.84 Å
F ×4 at 0.6839 0.0000 0.8295; neighbours 1 Mg at 1.86 Å, 2 Co at 1.88–2.34 Å
Volume 196.9 Å³ per formula unit, formation energy -2550 kJ/mol

---

### MgCo6O7F5
Space group P1 (No. 1), 19 atoms in the conventional cell
Cell: a = 5.037 Å, b = 5.787 Å, c = 7.574 Å, α = 79.47 °, β = 81.77 °, γ = 78.66 °
Mg ×1 at 0.4727 0.6409 0.3873; neighbours 3 F at 1.88–2.05 Å, 3 O at 1.93–2.52 Å
Co ×1 at 0.5950 0.5230 0.0159; neighbours 4 O at 1.83–2.00 Å, 1 F at 2.08 Å
Co ×1 at 0.4706 0.1509 0.3247; neighbours 4 O at 1.84–1.88 Å, 1 F at 2.13 Å
Co ×1 at 0.5803 0.8959 0.6853; neighbours 4 O at 1.77–2.01 Å, 1 F at 2.07 Å
Co ×1 at 0.9826 0.3213 0.6705; neighbours 3 O at 1.88–1.97 Å, 3 F at 1.95–2.09 Å
Co ×1 at 0.9883 0.6618 0.3129; neighbours 3 O at 1.94–1.97 Å, 3 F at 2.07–2.10 Å
Co ×1 at 0.9474 0.9805 0.9921; neighbours 3 O at 1.83–1.93 Å, 2 F at 1.99 Å
O ×1 at 0.8036 0.0433 0.7667; neighbours 3 Co at 1.77–1.97 Å
O ×1 at 0.7967 0.6999 0.1025; neighbours 3 Co at 1.83–1.94 Å, 1 Mg at 2.52 Å
O ×1 at 0.7057 0.5497 0.7640; neighbours 3 Co at 1.88–1.99 Å
O ×1 at 0.7013 0.1899 0.1135; neighbours 3 Co at 1.83–1.93 Å
O ×1 at 0.6809 0.8673 0.4318; neighbours 3 Co at 1.88–1.97 Å, 1 Mg at 1.93 Å
O ×1 at 0.2993 0.1413 0.5593; neighbours 3 Co at 1.86–2.01 Å
O ×1 at 0.3268 0.4649 0.2331; neighbours 3 Co at 1.86–2.00 Å, 1 Mg at 1.98 Å
F ×1 at 0.7834 0.3881 0.4380; neighbours 1 Mg at 1.95 Å, 2 Co at 2.07–2.09 Å
F ×1 at 0.3071 0.7998 0.9050; neighbours 3 Co at 1.99–2.08 Å
F ×1 at 0.2353 0.9246 0.2474; neighbours 1 Mg at 2.05 Å, 2 Co at 2.10–2.13 Å
F ×1 at 0.1488 0.2491 0.8965; neighbours 2 Co at 1.95–1.99 Å
F ×1 at 0.1604 0.6151 0.5536; neighbours 1 Mg at 1.88 Å, 2 Co at 2.07 Å
Volume 211.5 Å³ per formula unit, formation energy -2976 kJ/mol